Crystal structure (computed, ±0.03 eV/atom)

### ZnAl2O4
Space group Fd-3m (No. 227), 56 atoms in the conventional cell, origin choice 2
Cell: a = 8.056 Å
Al ×16 at 0.7500 0.7500 0.5000
Zn ×8 at 0.3750 0.8750 0.3750
O ×32 at 0.2358 0.7358 0.2358
Volume 65.4 Å³ per formula unit, formation energy -3.086 eV/atom